# Crystal structure (calculated, machine-learned potential, ±0.03 eV/atom)

CsTeF5
Space group Pnma (No. 62), 28 atoms in the conventional cell
Cell: a = 9.953 Å, b = 6.612 Å, c = 8.193 Å
Cs ×4 at 0.1683 0.7500 0.1365
Te ×4 at 0.0694 0.7500 0.6395
F ×8 at 0.1369 0.5473 0.4824
F ×8 at 0.0724 0.5387 0.8086
F ×4 at 0.2527 0.7500 0.6936
Volume 134.8 Å³ per formula unit, formation energy -2.523 eV/atom

* * *

# Crystal structures (±1.2 kcal/mol per atom)

Sc2HgAl
Space group Fm-3m (No. 225), 16 atoms in the conventional cell
Cell: a = 6.867 Å
Sc ×8 at 0.7500 0.2500 0.7500; neighbours 4 Hg at 2.97 Å, 4 Al at 2.97 Å, 6 Sc at 3.43 Å
Al ×4 at 0.0000 0.5000 0.0000; neighbours 8 Sc at 2.97 Å
Hg ×4 at 0.0000 0.0000 0.0000; neighbours 8 Sc at 2.97 Å
Volume 81.0 Å³ per formula unit, formation energy -44 kcal/mol

Mg3H4Si2O9
Space group P31m (No. 157), 18 atoms in the conventional cell
Cell: a = 5.293 Å, c = 7.253 Å
Mg ×3 at 0.3317 0.0000 0.4587; neighbours 6 O at 2.01–2.12 Å
Si ×2 at 0.3333 0.6667 0.0775; neighbours 4 O at 1.59–1.64 Å
H ×1 at 0.0000 0.0000 0.1730; neighbours 1 O at 0.96 Å
H ×3 at 0.3468 0.3468 0.7235; neighbours 1 O at 0.96 Å
O ×1 at 0.0000 0.0000 0.3049; neighbours 1 H at 0.96 Å, 3 Mg at 2.08 Å
O ×2 at 0.3333 0.6667 0.2966; neighbours 1 Si at 1.59 Å, 3 Mg at 2.12 Å
O ×3 at 0.5094 0.0000 0.9947; neighbours 2 Si at 1.64 Å
O ×3 at 0.6653 0.0000 0.5917; neighbours 1 H at 0.96 Å, 3 Mg at 2.01 Å
Volume 176.0 Å³ per formula unit, formation energy -1062 kcal/mol

Ge2N2Se
Space group Cmc2_1 (No. 36), 20 atoms in the conventional cell
Cell: a = 11.045 Å, b = 5.800 Å, c = 5.109 Å
Ge ×8 at 0.6827 0.3488 0.3344; neighbours 3 N at 1.83–1.86 Å, 1 Se at 2.34 Å
Se ×4 at 0.5000 0.2087 0.1676; neighbours 2 Ge at 2.34 Å
N ×8 at 0.7157 0.3698 0.6838; neighbours 3 Ge at 1.83–1.86 Å
Volume 81.8 Å³ per formula unit, formation energy -16 kcal/mol

LaNi2Si2
Space group I4/mmm (No. 139), 10 atoms in the conventional cell
Cell: a = 4.089 Å, c = 9.709 Å
La ×2 at 0.0000 0.0000 0.0000; neighbours 10 Si at 3.16–3.57 Å, 8 Ni at 3.17 Å, 4 La at 4.09 Å
Si ×4 at 0.0000 0.0000 0.6319; neighbours 4 Ni at 2.34 Å, 1 Si at 2.56 Å, 5 La at 3.16–3.57 Å
Ni ×4 at 0.0000 0.5000 0.7500; neighbours 4 Si at 2.34 Å, 4 Ni at 2.89 Å, 4 La at 3.17 Å
Volume 81.2 Å³ per formula unit, formation energy -91 kcal/mol

Na2HgS2O7
Space group P2_1/c (No. 14), 48 atoms in the conventional cell
Cell: a = 8.359 Å, b = 9.420 Å, c = 9.608 Å, β = 110.18 °
Na ×4 at 0.8133 0.7660 0.8745; neighbours 6 O at 2.35–2.47 Å
Na ×4 at 0.5247 0.5217 0.6949; neighbours 7 O at 2.30–2.89 Å
Hg ×4 at 0.2141 0.5767 0.8960; neighbours 4 O at 2.22–2.74 Å, 2 S at 2.45–2.49 Å
S ×4 at 0.4877 0.6978 0.0070; neighbours 3 O at 1.46–1.49 Å, 1 Hg at 2.45 Å
S ×4 at 0.0495 0.9302 0.6922; neighbours 3 O at 1.46–1.49 Å, 1 Hg at 2.49 Å
O ×4 at 0.6088 0.6305 0.9433; neighbours 1 S at 1.49 Å, 2 Na at 2.40–2.47 Å, 1 Hg at 2.61 Å
O ×4 at 0.5474 0.8259 0.6695; neighbours 1 S at 1.48 Å, 3 Na at 2.45–2.89 Å
O ×4 at 0.0502 0.8549 0.5560; neighbours 1 S at 1.49 Å, 1 Na at 2.43 Å, 1 Hg at 2.47 Å
O ×4 at 0.0478 0.8293 0.8067; neighbours 1 S at 1.46 Å, 1 Na at 2.35 Å, 1 Hg at 2.74 Å
O ×4 at 0.4743 0.8499 0.9744; neighbours 1 S at 1.46 Å, 2 Na at 2.30–2.35 Å
O ×4 at 0.8156 0.5365 0.7592; neighbours 1 S at 1.46 Å, 2 Na at 2.30–2.43 Å
O ×4 at 0.2428 0.5126 0.6833; neighbours 1 Hg at 2.22 Å, 2 Na at 2.32–2.40 Å
Volume 177.5 Å³ per formula unit, formation energy -339 kcal/mol

DyAl3
Space group I4/mmm (No. 139), 8 atoms in the conventional cell
Cell: a = 4.174 Å, c = 9.021 Å
Dy ×2 at 0.0000 0.0000 0.0000; neighbours 12 Al at 2.95–3.07 Å, 4 Dy at 4.17 Å
Al ×2 at 0.0000 0.0000 0.5000; neighbours 4 Dy at 2.95 Å
Al ×4 at 0.0000 0.5000 0.2500; neighbours 4 Al at 2.95 Å, 4 Dy at 3.07 Å
Volume 78.6 Å³ per formula unit, formation energy -31 kcal/mol

WP4O12
Space group P2_1 (No. 4), 34 atoms in the conventional cell
Cell: a = 5.285 Å, b = 13.487 Å, c = 7.208 Å, β = 99.85 °
P ×2 at 0.9818 0.8706 0.9476; neighbours 4 O at 1.49–1.57 Å
P ×2 at 0.9722 0.0936 0.9205; neighbours 4 O at 1.49–1.56 Å
P ×2 at 0.8874 0.6761 0.4234; neighbours 4 O at 1.44–1.62 Å
P ×2 at 0.7861 0.3254 0.3716; neighbours 4 O at 1.45–1.64 Å
W ×2 at 0.5071 0.7327 0.0204; neighbours 6 O at 1.97–2.06 Å
O ×2 at 0.9685 0.8460 0.7349; neighbours 2 P at 1.56–1.64 Å
O ×2 at 0.9244 0.2704 0.5539; neighbours 2 P at 1.58–1.61 Å
O ×2 at 0.9634 0.1047 0.7039; neighbours 2 P at 1.56–1.62 Å
O ×2 at 0.9502 0.4836 0.0324; neighbours 2 P at 1.56 Å
O ×2 at 0.8609 0.6291 0.5985; neighbours 1 P at 1.44 Å
O ×2 at 0.8201 0.6556 0.9725; neighbours 1 P at 1.49 Å, 1 W at 2.03 Å
O ×2 at 0.8013 0.3173 0.9332; neighbours 1 P at 1.49 Å, 1 W at 2.06 Å
O ×2 at 0.7226 0.8557 0.0020; neighbours 1 P at 1.50 Å, 1 W at 2.03 Å
O ×2 at 0.7080 0.1100 0.9655; neighbours 1 P at 1.50 Å, 1 W at 2.02 Å
O ×2 at 0.6517 0.7159 0.2917; neighbours 1 P at 1.53 Å, 1 W at 1.99 Å
O ×2 at 0.6596 0.4165 0.4090; neighbours 1 P at 1.45 Å
O ×2 at 0.6283 0.2463 0.2501; neighbours 1 P at 1.53 Å, 1 W at 1.97 Å
Volume 253.1 Å³ per formula unit, formation energy -870 kcal/mol

KCeSnWO6
Space group R3m (No. 160), 30 atoms in the conventional cell
Cell: a = 6.192 Å, c = 14.139 Å
K ×3 at 0.3333 0.6667 0.9098; neighbours 12 O at 2.86–3.12 Å
Ce ×3 at 0.3333 0.6667 0.6563; neighbours 6 O at 2.27–2.49 Å
Sn ×3 at 0.3333 0.6667 0.3695; neighbours 3 O at 2.13 Å
W ×3 at 0.3333 0.6667 0.1570; neighbours 6 O at 1.81–2.09 Å
O ×9 at 0.0573 0.5287 0.2610; neighbours 1 W at 2.09 Å, 1 Sn at 2.13 Å, 1 Ce at 2.27 Å, 2 K at 3.12 Å
O ×9 at 0.6323 0.8161 0.0971; neighbours 1 W at 1.81 Å, 1 Ce at 2.49 Å, 2 K at 2.86–3.10 Å
Volume 156.5 Å³ per formula unit, formation energy -575 kcal/mol